## Crystal structures (computed, ±0.05 eV/atom)

### Mg16ZrAl12
Space group R3m (No. 160), 87 atoms in the conventional cell
Cell: a = 15.004 Å, c = 8.761 Å
Mg ×9; neighbours 7 Mg at 3.02–3.52 Å, 6 Al at 3.05–3.09 Å
Mg ×3; neighbours 3 Mg at 3.12 Å, 12 Al at 3.14–3.23 Å, 1 Zr at 3.23 Å
Mg ×9; neighbours 5 Al at 2.81–3.05 Å, 1 Zr at 3.03 Å, 7 Mg at 3.11–3.38 Å
Mg ×9; neighbours 5 Al at 2.81–3.19 Å, 7 Mg at 3.03–3.24 Å, 1 Zr at 3.56 Å
Mg ×18; neighbours 4 Al at 2.93–3.14 Å, 8 Mg at 3.02–3.52 Å
Zr ×3; neighbours 7 Mg at 3.03–3.56 Å, 9 Al at 3.13–3.16 Å
Al ×9; neighbours 3 Al at 2.68–2.73 Å, 6 Mg at 2.81–3.20 Å, 1 Zr at 3.16 Å
Al ×9; neighbours 3 Al at 2.68–2.77 Å, 8 Mg at 2.81–3.23 Å
Al ×18; neighbours 3 Al at 2.66–2.77 Å, 7 Mg at 2.92–3.19 Å, 1 Zr at 3.13 Å
Volume 569.4 Å³ per formula unit, formation energy -0.055 eV/atom
Same arrangement of atoms: Mg16ErAl12, Mg16UAl12, Mg16PuAl12, Mg16PaAl12

### Mg16ZrAl12
Space group Cm (No. 8), 58 atoms in the conventional cell
Cell: a = 10.495 Å, b = 14.898 Å, c = 8.898 Å, β = 124.34 °
Mg ×2; neighbours 1 Zr at 3.03 Å, 3 Mg at 3.04–3.15 Å, 6 Al at 3.07–3.13 Å
Mg ×2; neighbours 4 Mg at 3.09–3.17 Å, 11 Al at 3.11–3.22 Å
Mg ×2; neighbours 5 Al at 2.88–3.15 Å, 7 Mg at 3.08–3.19 Å
Mg ×2; neighbours 4 Mg at 3.00–3.17 Å, 6 Al at 3.04–3.14 Å, 1 Zr at 3.46 Å
Mg ×4; neighbours 5 Al at 2.88–3.25 Å, 6 Mg at 3.03–3.15 Å, 1 Zr at 3.11 Å
Mg ×4; neighbours 5 Al at 2.89–3.20 Å, 6 Mg at 3.00–3.16 Å, 1 Zr at 3.15 Å
Mg ×4; neighbours 5 Al at 2.88–3.13 Å, 8 Mg at 3.04–3.38 Å
Mg ×4; neighbours 6 Al at 3.01–3.15 Å, 5 Mg at 3.02–3.38 Å
Mg ×4; neighbours 5 Al at 2.89–3.24 Å, 7 Mg at 3.02–3.14 Å
Mg ×4; neighbours 5 Al at 2.84–3.17 Å, 6 Mg at 3.07–3.23 Å, 1 Zr at 3.19 Å
Zr ×2; neighbours 5 Al at 2.86–3.00 Å, 8 Mg at 3.03–3.46 Å
Al ×2; neighbours 3 Al at 2.70–2.78 Å, 8 Mg at 2.88–3.25 Å
Al ×2; neighbours 3 Al at 2.70–2.76 Å, 1 Zr at 2.86 Å, 6 Mg at 2.94–3.15 Å
Al ×4; neighbours 3 Al at 2.66–2.78 Å, 7 Mg at 2.88–3.22 Å, 1 Zr at 3.00 Å
Al ×4; neighbours 3 Al at 2.71–2.78 Å, 7 Mg at 2.84–3.24 Å, 1 Zr at 2.94 Å
Al ×4; neighbours 3 Al at 2.67–2.76 Å, 8 Mg at 2.89–3.20 Å
Al ×4; neighbours 3 Al at 2.67–2.78 Å, 8 Mg at 2.89–3.17 Å
Al ×4; neighbours 3 Al at 2.71–2.73 Å, 8 Mg at 2.88–3.21 Å
Volume 574.4 Å³ per formula unit, formation energy -0.049 eV/atom

### Mg14ZrAl
Space group Amm2 (No. 38), 32 atoms in the conventional cell
Cell: a = 10.178 Å, b = 6.216 Å, c = 11.088 Å
Mg ×2; neighbours 12 Mg at 3.11–3.19 Å
Mg ×2; neighbours 12 Mg at 3.11–3.19 Å
Mg ×4; neighbours 8 Mg at 3.06–3.15 Å, 2 Al at 3.12–3.24 Å, 2 Zr at 3.16–3.20 Å
Mg ×4; neighbours 12 Mg at 3.09–3.20 Å
Mg ×8; neighbours 10 Mg at 3.08–3.22 Å, 1 Al at 3.09 Å, 1 Zr at 3.10 Å
Mg ×4; neighbours 1 Al at 3.06 Å, 11 Mg at 3.10–3.21 Å
Mg ×4; neighbours 1 Zr at 3.09 Å, 11 Mg at 3.11–3.22 Å
Zr ×2; neighbours 10 Mg at 3.09–3.20 Å, 2 Al at 3.11 Å
Al ×2; neighbours 10 Mg at 3.06–3.24 Å, 2 Zr at 3.11 Å
Volume 350.7 Å³ per formula unit, formation energy 0.000 eV/atom

### Mg6ZrAl
Space group Amm2 (No. 38), 16 atoms in the conventional cell
Cell: a = 4.902 Å, b = 6.330 Å, c = 11.056 Å
Mg ×4; neighbours 8 Mg at 3.04–3.21 Å, 1 Al at 3.07 Å, 2 Zr at 3.08 Å
Mg ×2; neighbours 10 Mg at 3.04–3.21 Å, 2 Al at 3.17 Å
Mg ×4; neighbours 8 Mg at 3.04–3.22 Å, 2 Al at 3.10 Å, 2 Zr at 3.12–3.25 Å
Mg ×2; neighbours 10 Mg at 3.04–3.22 Å, 2 Zr at 3.17 Å
Zr ×2; neighbours 2 Al at 2.94 Å, 10 Mg at 3.08–3.25 Å
Al ×2; neighbours 2 Zr at 2.94 Å, 8 Mg at 3.07–3.17 Å
Volume 171.5 Å³ per formula unit, formation energy 0.012 eV/atom

### Mn2Al3
Space group P4_132 (No. 213), 20 atoms in the conventional cell
Cell: a = 6.411 Å
Mn ×8; neighbours 3 Mn at 2.38 Å, 9 Al at 2.64–2.73 Å
Al ×12; neighbours 6 Mn at 2.64–2.73 Å, 6 Al at 2.69 Å
Volume 65.9 Å³ per formula unit, formation energy -0.193 eV/atom
Same arrangement of atoms: Mg3Ru2

### MoMn2Al
Space group Fm-3m (No. 225), 16 atoms in the conventional cell
Cell: a = 5.896 Å
Mn ×8; neighbours 4 Mo at 2.55 Å, 4 Al at 2.55 Å, 6 Mn at 2.95 Å
Al ×4; neighbours 8 Mn at 2.55 Å, 6 Mo at 2.95 Å
Mo ×4; neighbours 8 Mn at 2.55 Å, 6 Al at 2.95 Å
Volume 51.2 Å³ per formula unit, formation energy -0.160 eV/atom
Same arrangement of atoms: MgLuCd2, TiFe2Si, Pd2AuTl, Mg2CuAu